## Relaxed crystal structures (calculated, ±0.03 eV per atom)

### EuP5O14
Space group P2_1/c (No. 14), 80 atoms in the conventional cell
Cell: a = 8.699 Å, b = 8.892 Å, c = 12.907 Å, β = 90.73 °
Eu ×4 at 0.7222 0.6910 0.0017
P ×4 at 0.3145 0.7449 0.0001
P ×4 at 0.2224 0.5522 0.6636
P ×4 at 0.0089 0.4966 0.1724
P ×4 at 0.5112 0.4920 0.2034
P ×4 at 0.2485 0.5470 0.3346
O ×4 at 0.4151 0.5669 0.2949
O ×4 at 0.6348 0.1023 0.7701
O ×4 at 0.0846 0.3842 0.8757
O ×4 at 0.2252 0.6943 0.3980
O ×4 at 0.8574 0.0792 0.2606
O ×4 at 0.9176 0.4175 0.2657
O ×4 at 0.5886 0.6163 0.1501
O ×4 at 0.2025 0.8147 0.0863
O ×4 at 0.2323 0.0965 0.1166
O ×4 at 0.9227 0.6249 0.8891
O ×4 at 0.2914 0.9188 0.5015
O ×4 at 0.5318 0.1855 0.9923
O ×4 at 0.5844 0.6201 0.8511
O ×4 at 0.2188 0.4081 0.3914
Volume 249.6 Å³ per formula unit, formation energy −52.25 eV per formula unit

### LiZn2Al4O8
Space group C2/m (No. 12), 30 atoms in the conventional cell
Cell: a = 9.619 Å, b = 5.755 Å, c = 5.826 Å, β = 121.68 °
Li ×2 at 0.5000 0.5000 0.0000
Al ×4 at 0.6298 0.5000 0.4491
Al ×2 at 0.0000 0.5000 0.0000
Al ×2 at 0.0000 0.5000 0.5000
Zn ×4 at 0.7500 0.7500 0.0000
O ×4 at 0.7583 0.5000 0.2943
O ×8 at 0.0038 0.7303 0.2487
O ×4 at 0.7775 0.5000 0.7997
Volume 137.2 Å³ per formula unit, formation energy −38.03 eV per formula unit